Lowest-energy products of mixtures of solids, 0 K (calculated, from a machine-learned potential)

HgI2 + BI3: no products of lower energy found

4 PtS2 + 8 Mn = MnPt3 + 7 MnS + PtS
Formation energies (kcal/mol): PtS2 -25.6; Mn 0.0; MnPt3 -41.2; MnS -52.2; PtS -18.9.
ΔE = 1×(-41.2) + 7×(-52.2) + 1×(-18.9) − 4×(-25.6) − 8×(0.0) ≈ -323 ± 16 kcal/mol

PdSe + Nd2Se3: no products of lower energy found

---

OsSe2 + SnSe: no products of lower energy found
3 SnSe2 + 4 Y = 3 Sn + 2 Y2Se3   -417 ± 11 kcal/mol
Sc2O3 + 3 Cs2O = 2 Cs3ScO3   -31 ± 5 kcal/mol

---

3 AsF5 + 5 Pr = 3 As + 5 PrF3   -4672 ± 40 kJ/mol
KI + GeI4: no products of lower energy found
Sr3N2 + 2 Lu = 3 Sr + 2 LuN   -487 ± 60 kJ/mol

---

HoF3 + CdF2: no products of lower energy found

Li2Te + Zn: no products of lower energy found

Sm2Se3 + Pt: no products of lower energy found